Crystal structures (computed, from a machine-learned potential, ±0.05 eV/atom)

### Tm2CN2O2
Space group P-3m1 (No. 164), 7 atoms in the conventional cell
Cell: a = 3.646 Å, c = 8.085 Å
Tm ×2 at 0.3333 0.6667 0.8225; neighbours 4 O at 2.19–2.27 Å, 3 N at 2.52 Å
C ×1 at 0.0000 0.0000 0.5000; neighbours 2 N at 1.23 Å
N ×2 at 0.0000 0.0000 0.6519; neighbours 1 C at 1.23 Å, 3 Tm at 2.52 Å
O ×2 at 0.6667 0.3333 0.8970; neighbours 4 Tm at 2.19–2.27 Å
Volume 93.1 Å³ per formula unit, formation energy -2.358 eV/atom

---

### YC4NO9
Space group P1 (No. 1), 30 atoms in the conventional cell
Cell: a = 4.405 Å, b = 9.153 Å, c = 11.768 Å, α = 112.81 °, β = 91.90 °, γ = 94.54 °
Y ×1 at 0.0491 0.6976 0.2782; neighbours 8 O at 2.28–2.63 Å
Y ×1 at 0.9559 0.3070 0.7257; neighbours 8 O at 2.29–2.64 Å
C ×1 at 0.7504 0.0324 0.8420; neighbours 2 O at 1.15 Å
C ×1 at 0.2429 0.9628 0.1533; neighbours 2 O at 1.15 Å
C ×1 at 0.7810 0.5997 0.6259; neighbours 2 O at 1.15–1.17 Å
C ×1 at 0.2184 0.3950 0.3686; neighbours 2 O at 1.15–1.17 Å
C ×1 at 0.1129 0.4461 0.0116; neighbours 2 O at 1.25 Å, 1 C at 1.54 Å
C ×1 at 0.8870 0.5563 0.9926; neighbours 2 O at 1.25 Å, 1 C at 1.54 Å
C ×1 at 0.9601 0.0456 0.4591; neighbours 2 O at 1.25 Å, 1 C at 1.55 Å
C ×1 at 0.0450 0.9597 0.5441; neighbours 2 O at 1.25 Å, 1 C at 1.55 Å
N ×1 at 0.3413 0.7440 0.8905
N ×1 at 0.6544 0.2537 0.1106
O ×1 at 0.6410 0.1343 0.8244; neighbours 1 C at 1.17 Å, 1 Y at 2.64 Å
O ×1 at 0.3616 0.8689 0.1785; neighbours 1 C at 1.17 Å, 1 Y at 2.63 Å
O ×1 at 0.9789 0.5342 0.6469; neighbours 1 C at 1.17 Å, 1 Y at 2.58 Å
O ×1 at 0.0254 0.4704 0.3584; neighbours 1 C at 1.17 Å, 1 Y at 2.59 Å
O ×1 at 0.8542 0.9317 0.8611; neighbours 1 C at 1.15 Å
O ×1 at 0.1294 0.0553 0.1264; neighbours 1 C at 1.15 Å
O ×1 at 0.5886 0.6650 0.6041; neighbours 1 C at 1.15 Å
O ×1 at 0.4062 0.3199 0.3797; neighbours 1 C at 1.15 Å
O ×1 at 0.1856 0.3372 0.9163; neighbours 1 C at 1.25 Å, 1 Y at 2.34 Å
O ×1 at 0.8164 0.6661 0.0879; neighbours 1 C at 1.25 Å, 1 Y at 2.33 Å
O ×1 at 0.9064 0.1878 0.5111; neighbours 1 C at 1.25 Å, 1 Y at 2.32 Å
O ×1 at 0.0994 0.8178 0.4923; neighbours 1 C at 1.25 Å, 1 Y at 2.32 Å
O ×1 at 0.9524 0.9643 0.3455; neighbours 1 C at 1.25 Å, 1 Y at 2.34 Å
O ×1 at 0.0521 0.0408 0.6578; neighbours 1 C at 1.25 Å, 1 Y at 2.33 Å
O ×1 at 0.2022 0.4760 0.1212; neighbours 1 C at 1.25 Å, 1 Y at 2.32 Å
O ×1 at 0.7968 0.5261 0.8831; neighbours 1 C at 1.25 Å, 1 Y at 2.32 Å
O ×1 at 0.4563 0.3410 0.6874; neighbours 2 Y at 2.29–2.30 Å
O ×1 at 0.5486 0.6628 0.3156; neighbours 2 Y at 2.28–2.30 Å
Volume 217.5 Å³ per formula unit, formation energy -1.232 eV/atom

---

### Y2CN2O2
Space group P-3m1 (No. 164), 7 atoms in the conventional cell
Cell: a = 3.692 Å, c = 8.152 Å
Y ×2 at 0.3333 0.6667 0.6775; neighbours 4 O at 2.22–2.29 Å, 3 N at 2.55 Å
C ×1 at 0.0000 0.0000 0.0000; neighbours 2 N at 1.23 Å
N ×2 at 0.0000 0.0000 0.1507; neighbours 1 C at 1.23 Å, 3 Y at 2.55 Å
O ×2 at 0.3333 0.6667 0.3964; neighbours 4 Y at 2.22–2.29 Å
Volume 96.3 Å³ per formula unit, formation energy -2.400 eV/atom

---

### Yb2CN2O2
Space group P-3m1 (No. 164), 7 atoms in the conventional cell
Cell: a = 3.630 Å, c = 8.082 Å
Yb ×2 at 0.6667 0.3333 0.3228; neighbours 4 O at 2.18–2.27 Å, 3 N at 2.51 Å
C ×1 at 0.0000 0.0000 0.0000; neighbours 2 N at 1.23 Å
N ×2 at 0.0000 0.0000 0.1520; neighbours 1 C at 1.23 Å, 3 Yb at 2.51 Å
O ×2 at 0.3333 0.6667 0.3967; neighbours 4 Yb at 2.18–2.27 Å
Volume 92.2 Å³ per formula unit, formation energy -2.178 eV/atom

---

### ZnC2N8O4
Space group P2_1/c (No. 14), 30 atoms in the conventional cell
Cell: a = 6.914 Å, b = 9.447 Å, c = 11.942 Å, β = 121.15 °
Zn ×2 at 0.5000 0.0000 0.5000
C ×4 at 0.2479 0.4835 0.4942; neighbours 2 O at 1.16 Å
N ×4 at 0.2283 0.3298 0.2588; neighbours 1 N at 1.10 Å
N ×4 at 0.1719 0.3288 0.1544; neighbours 1 N at 1.10 Å
N ×4 at 0.2383 0.7321 0.6676; neighbours 1 N at 1.10 Å
N ×4 at 0.1382 0.8178 0.6750; neighbours 1 N at 1.10 Å
O ×4 at 0.4033 0.4224 0.5750; neighbours 1 C at 1.16 Å
O ×4 at 0.0924 0.5444 0.4132; neighbours 1 C at 1.16 Å
Volume 333.7 Å³ per formula unit, formation energy -0.515 eV/atom

---

### ZrC3N3O12
Space group P2_1/c (No. 14), 76 atoms in the conventional cell
Cell: a = 6.749 Å, b = 10.153 Å, c = 15.735 Å, β = 107.15 °
Zr ×4 at 0.2183 0.1140 0.4798; neighbours 9 O at 2.09–2.89 Å
C ×4 at 0.1337 0.3541 0.4422; neighbours 3 O at 1.25–1.35 Å
C ×4 at 0.7362 0.1906 0.3377; neighbours 2 O at 1.15–1.17 Å
C ×4 at 0.5535 0.0555 0.5947; neighbours 3 O at 1.27–1.30 Å
N ×4 at 0.0913 0.5319 0.3448; neighbours 1 O at 1.40 Å, 1 N at 1.42 Å
N ×4 at 0.7200 0.4045 0.6088; neighbours 2 O at 1.21–1.23 Å, 1 N at 1.42 Å
N ×4 at 0.1769 0.4262 0.2647; neighbours 1 O at 1.12 Å
O ×4 at 0.9641 0.0542 0.5250; neighbours 1 O at 1.51 Å, 2 Zr at 2.09–2.13 Å
O ×4 at 0.5513 0.1242 0.5248; neighbours 1 C at 1.30 Å, 2 Zr at 2.15–2.89 Å
O ×4 at 0.5743 0.2355 0.3251; neighbours 1 C at 1.15 Å
O ×4 at 0.3826 0.0594 0.6151; neighbours 1 C at 1.29 Å, 1 Zr at 2.16 Å
O ×4 at 0.0216 0.4611 0.4068; neighbours 1 C at 1.35 Å, 1 N at 1.40 Å
O ×4 at 0.9042 0.1481 0.3501; neighbours 1 C at 1.17 Å, 1 Zr at 2.50 Å
O ×4 at 0.0870 0.2994 0.5058; neighbours 1 C at 1.26 Å, 1 Zr at 2.17 Å
O ×4 at 0.2594 0.3007 0.4081; neighbours 1 C at 1.25 Å, 1 Zr at 2.27 Å
O ×4 at 0.6440 0.1562 0.1589; neighbours 1 N at 1.23 Å
O ×4 at 0.7047 0.9794 0.6301; neighbours 1 C at 1.27 Å, 1 Zr at 2.17 Å
O ×4 at 0.0503 0.3575 0.2289; neighbours 1 N at 1.12 Å
O ×4 at 0.3459 0.9122 0.9711; neighbours 1 N at 1.21 Å
Volume 257.6 Å³ per formula unit, formation energy -1.052 eV/atom

---

### Os2C3N6
Space group C2/m (No. 12), 22 atoms in the conventional cell
Cell: a = 17.179 Å, b = 3.281 Å, c = 5.012 Å, β = 94.45 °
Os ×4 at 0.1762 0.0000 0.9021; neighbours 6 N at 1.89–2.14 Å
C ×4 at 0.3191 0.0000 0.5977; neighbours 2 N at 1.21–1.26 Å
C ×2 at 0.5000 0.5000 0.0000; neighbours 2 N at 1.21 Å
N ×4 at 0.1662 0.5000 0.6344; neighbours 1 C at 1.21 Å, 2 Os at 2.12 Å
N ×4 at 0.2024 0.5000 0.1678; neighbours 1 C at 1.26 Å, 3 Os at 2.14 Å
N ×4 at 0.0691 0.0000 0.9644; neighbours 1 C at 1.21 Å, 1 Os at 1.89 Å
Volume 140.8 Å³ per formula unit, formation energy 0.735 eV/atom

---

### Os2C3N6
Space group C2/c (No. 15), 44 atoms in the conventional cell
Cell: a = 9.356 Å, b = 5.160 Å, c = 10.176 Å, β = 107.85 °
Os ×8 at 0.9241 0.2738 0.4984; neighbours 6 N at 2.01–2.13 Å
C ×8 at 0.8274 0.5851 0.2362; neighbours 2 N at 1.22–1.23 Å
C ×4 at 0.5000 0.5683 0.2500; neighbours 2 N at 1.23 Å
N ×8 at 0.8861 0.5643 0.3604; neighbours 1 C at 1.22 Å, 2 Os at 2.01–2.09 Å
N ×8 at 0.5278 0.5661 0.3767; neighbours 1 C at 1.23 Å, 2 Os at 2.09–2.13 Å
N ×8 at 0.7214 0.1169 0.3900; neighbours 1 C at 1.23 Å, 2 Os at 2.05–2.10 Å
Volume 116.9 Å³ per formula unit, formation energy 0.596 eV/atom